## Relaxed crystal structure (computed, ±3 kJ/mol per atom)

### CuTb2TiO6
Space group P-6m2 (No. 187), 10 atoms in the conventional cell
Cell: a = 3.655 Å, c = 10.981 Å
Tb ×2 at 0.3333 0.6667 0.7231
Ti ×1 at 0.6667 0.3333 0.0000
Cu ×1 at 0.0000 0.0000 0.5000
O ×2 at 0.6667 0.3333 0.8330
O ×2 at 0.0000 0.0000 0.3289
O ×1 at 0.3333 0.6667 0.0000
O ×1 at 0.3333 0.6667 0.5000
Volume 127.0 Å³ per formula unit, formation energy -2861 kJ/mol